Crystal structure (computed, ±0.03 eV/atom)

LiSr3NbO6
Space group R-3c (No. 167), 66 atoms in the conventional cell
Cell: a = 9.748 Å, c = 11.130 Å
Sr ×18 at 0.9791 0.3124 0.9167; neighbours 8 O at 2.47–2.85 Å
Li ×6 at 0.0000 0.0000 0.7500; neighbours 6 O at 2.29 Å
Nb ×6 at 0.0000 0.0000 0.0000; neighbours 6 O at 1.99 Å
O ×36 at 0.9760 0.1525 0.1044; neighbours 1 Nb at 1.99 Å, 1 Li at 2.29 Å, 4 Sr at 2.47–2.85 Å
Volume 152.6 Å³ per formula unit, formation energy -3.063 eV/atom
Same arrangement of atoms: NaSr3NbO6, Ca3FeRhO6, Ca3CoScO6, Sr3EuRhO6

Crystal structures

### Li6Sr3Nb2O11
Space group Pmma (No. 51), 44 atoms in the conventional cell
Cell: a = 10.515 Å, b = 8.288 Å, c = 5.792 Å
Sr ×4 at 0.5000 0.2628 0.0000; neighbours 8 O at 2.52–2.75 Å
Sr ×2 at 0.2500 0.0000 0.1175; neighbours 8 O at 2.46–2.72 Å
Li ×4 at 0.5000 0.3562 0.5000; neighbours 4 O at 1.99–2.05 Å
Li ×4 at 0.2500 0.1461 0.6487; neighbours 5 O at 2.08–2.20 Å
Li ×4 at 0.2500 0.3152 0.2810; neighbours 4 O at 1.80–2.03 Å
Nb ×2 at 0.2500 0.5000 0.7621; neighbours 5 O at 1.84–2.00 Å
Nb ×2 at 0.5000 0.0000 0.5000; neighbours 6 O at 1.98–2.01 Å
O ×8 at 0.8891 0.1741 0.6314; neighbours 3 Li at 1.94–2.20 Å, 1 Nb at 2.01 Å, 2 Sr at 2.52–2.54 Å
O ×2 at 0.2500 0.5000 0.4436; neighbours 2 Li at 1.80 Å, 1 Nb at 1.84 Å
O ×4 at 0.4397 0.5000 0.7520; neighbours 2 Li at 1.99 Å, 1 Nb at 2.00 Å, 2 Sr at 2.52 Å
O ×4 at 0.3936 0.0000 0.7822; neighbours 1 Nb at 1.98 Å, 2 Li at 2.08 Å, 3 Sr at 2.46–2.75 Å
O ×4 at 0.2500 0.3009 0.9306; neighbours 1 Nb at 1.92 Å, 2 Li at 2.03–2.08 Å, 3 Sr at 2.68–2.72 Å
Volume 252.4 Å³ per formula unit, formation energy -2.792 eV/atom

---

### Li2Sr2Nb4O13
Space group P1 (No. 1), 21 atoms in the conventional cell
Cell: a = 3.952 Å, b = 3.958 Å, c = 16.999 Å, α = 96.39 °, β = 96.66 °, γ = 90.00 °
Sr ×1 at 0.6063 0.6437 0.2346; neighbours 12 O at 2.64–2.93 Å
Sr ×1 at 0.3704 0.3563 0.7654; neighbours 12 O at 2.64–2.93 Å
Li ×1 at 0.7538 0.2450 0.5000; neighbours 4 O at 2.03–2.07 Å
Li ×1 at 0.2536 0.7550 0.4999; neighbours 4 O at 2.03–2.07 Å
Nb ×1 at 0.9199 0.9029 0.8873; neighbours 6 O at 1.87–2.12 Å
Nb ×1 at 0.8067 0.7947 0.6419; neighbours 6 O at 1.86–2.08 Å
Nb ×1 at 0.0341 0.0971 0.1127; neighbours 6 O at 1.87–2.12 Å
Nb ×1 at 0.1659 0.2053 0.3581; neighbours 6 O at 1.86–2.08 Å
O ×1 at 0.0135 1.0000 1.0000; neighbours 2 Nb at 1.90 Å
O ×1 at 0.5692 0.0729 0.1254; neighbours 2 Nb at 1.88–2.10 Å, 2 Sr at 2.64–2.75 Å
O ×1 at 0.6780 0.1770 0.3473; neighbours 2 Nb at 1.92–2.06 Å, 2 Sr at 2.68–2.80 Å
O ×1 at 0.8318 0.3203 0.6527; neighbours 2 Nb at 1.91–2.07 Å, 2 Sr at 2.69–2.79 Å
O ×1 at 0.9419 0.4280 0.8747; neighbours 2 Nb at 1.87–2.12 Å, 2 Sr at 2.65–2.75 Å
O ×1 at 0.7715 0.7648 0.5315; neighbours 1 Nb at 1.86 Å, 4 Li at 2.03–2.07 Å
O ×1 at 0.8934 0.8819 0.7655; neighbours 2 Nb at 2.05–2.08 Å, 4 Sr at 2.66–2.93 Å
O ×1 at 0.1288 0.1180 0.2345; neighbours 2 Nb at 2.05–2.08 Å, 4 Sr at 2.66–2.93 Å
O ×1 at 0.2402 0.2352 0.4685; neighbours 1 Nb at 1.86 Å, 4 Li at 2.03–2.07 Å
O ×1 at 0.1799 0.6797 0.3474; neighbours 2 Nb at 1.91–2.07 Å, 2 Sr at 2.69–2.79 Å
O ×1 at 0.0689 0.5720 0.1253; neighbours 2 Nb at 1.87–2.12 Å, 2 Sr at 2.65–2.75 Å
O ×1 at 0.4424 0.9272 0.8746; neighbours 2 Nb at 1.88–2.10 Å, 2 Sr at 2.64–2.75 Å
O ×1 at 0.3300 0.8230 0.6528; neighbours 2 Nb at 1.92–2.06 Å, 2 Sr at 2.68–2.80 Å
Volume 262.4 Å³ per formula unit, formation energy -2.989 eV/atom

---

### Li2SrNb2O7
Space group Cmc2_1 (No. 36), 48 atoms in the conventional cell
Cell: a = 17.806 Å, b = 5.597 Å, c = 5.590 Å
Sr ×4 at 0.5000 0.2444 0.2652; neighbours 12 O at 2.52–3.09 Å
Li ×8 at 0.7387 0.9934 0.9972; neighbours 5 O at 2.00–2.18 Å
Nb ×8 at 0.8842 0.7539 0.7671; neighbours 6 O at 1.85–2.09 Å
O ×8 at 0.8831 0.4928 0.9877; neighbours 2 Nb at 1.91–2.08 Å, 1 Li at 2.17 Å, 2 Sr at 2.76–2.95 Å
O ×8 at 0.5951 0.5060 0.5034; neighbours 2 Nb at 1.92–2.07 Å, 2 Sr at 2.60–2.64 Å
O ×8 at 0.7190 0.7172 0.2427; neighbours 1 Nb at 1.85 Å, 4 Li at 2.00–2.18 Å
O ×4 at 0.5000 0.2044 0.7386; neighbours 2 Nb at 2.09 Å, 4 Sr at 2.52–3.09 Å
Volume 139.3 Å³ per formula unit, formation energy -2.933 eV/atom

---

### Li2Sr2Nb3O10
Space group I4/mmm (No. 139), 34 atoms in the conventional cell
Cell: a = 3.969 Å, c = 25.942 Å
Sr ×4 at 0.5000 0.5000 0.4187; neighbours 12 O at 2.65–2.90 Å
Li ×4 at 0.0000 0.5000 0.2500; neighbours 4 O at 2.05 Å
Nb ×2 at 0.0000 0.0000 0.5000; neighbours 6 O at 1.96–1.98 Å
Nb ×4 at 0.5000 0.5000 0.1584; neighbours 6 O at 1.85–2.15 Å
O ×4 at 0.5000 0.5000 0.0757; neighbours 2 Nb at 1.96–2.15 Å, 4 Sr at 2.81 Å
O ×8 at 0.0000 0.5000 0.1488; neighbours 2 Nb at 2.00 Å, 2 Sr at 2.65 Å
O ×4 at 0.5000 0.5000 0.2298; neighbours 1 Nb at 1.85 Å, 4 Li at 2.05 Å
O ×4 at 0.5000 0.0000 0.5000; neighbours 2 Nb at 1.98 Å, 4 Sr at 2.90 Å
Volume 204.3 Å³ per formula unit, formation energy -2.992 eV/atom